Relaxed crystal structures (calculated, ±0.05 eV/atom)

### AlH5Se2O8
Space group P2_1 (No. 4), 32 atoms in the conventional cell
Cell: a = 7.313 Å, b = 6.493 Å, c = 7.355 Å, β = 106.25 °
Al ×2 at 0.7529 0.9978 0.7511; neighbours 6 O at 1.84–1.94 Å
H ×2 at 0.8390 0.2534 0.5234; neighbours 1 O at 0.99 Å
H ×2 at 0.6560 0.7355 0.9609; neighbours 1 O at 0.98 Å
H ×2 at 0.2585 0.0334 0.7581; neighbours 1 O at 1.03 Å
H ×2 at 0.9870 0.7299 0.2933; neighbours 1 O at 0.97 Å
H ×2 at 0.5236 0.2772 0.2123; neighbours 1 O at 0.99 Å
Se ×2 at 0.0992 0.6898 0.8391; neighbours 3 O at 1.69 Å
Se ×2 at 0.4098 0.3059 0.6566; neighbours 3 O at 1.67–1.77 Å
O ×2 at 0.8749 0.2248 0.6609; neighbours 2 H at 0.97–0.99 Å, 1 Al at 1.93 Å
O ×2 at 0.6168 0.7725 0.8270; neighbours 2 H at 0.98 Å, 1 Al at 1.94 Å
O ×2 at 0.7689 0.8390 0.5396; neighbours 1 Se at 1.67 Å, 1 Al at 1.90 Å
O ×2 at 0.7287 0.1571 0.9549; neighbours 1 Se at 1.69 Å, 1 Al at 1.87 Å
O ×2 at 0.2330 0.8018 0.7115; neighbours 1 Se at 1.70 Å
O ×2 at 0.2739 0.1869 0.7917; neighbours 1 H at 1.03 Å, 1 Se at 1.77 Å
O ×2 at 0.9836 0.8965 0.8949; neighbours 1 Se at 1.70 Å, 1 Al at 1.84 Å
O ×2 at 0.5185 0.0984 0.6003; neighbours 1 Se at 1.67 Å, 1 Al at 1.88 Å
Volume 167.6 Å³ per formula unit, formation energy -1.421 eV/atom

### Al2H4Si2O9
Space group Cc (No. 9), 68 atoms in the conventional cell
Cell: a = 5.142 Å, b = 8.915 Å, c = 14.237 Å, β = 94.89 °
Al ×4 at 0.8969 0.4095 0.7313; neighbours 6 O at 1.84–2.00 Å
Al ×4 at 0.9033 0.0738 0.7322; neighbours 6 O at 1.84–2.01 Å
Si ×4 at 0.5115 0.0571 0.5388; neighbours 4 O at 1.60–1.63 Å
Si ×4 at 0.9992 0.2284 0.5397; neighbours 4 O at 1.60–1.62 Å
H ×4 at 0.4774 0.3374 0.6572; neighbours 1 O at 0.96 Å
H ×4 at 0.2601 0.4084 0.8605; neighbours 1 O at 0.96 Å
H ×4 at 0.2970 0.1030 0.8533; neighbours 1 O at 0.96 Å
H ×4 at 0.7694 0.2446 0.8618; neighbours 1 O at 0.96 Å
O ×4 at 0.9626 0.3930 0.4918; neighbours 2 Si at 1.62 Å
O ×4 at 0.7620 0.1272 0.4919; neighbours 2 Si at 1.62 Å
O ×4 at 0.2680 0.1640 0.5048; neighbours 2 Si at 1.61 Å
O ×4 at 0.5671 0.0472 0.6510; neighbours 1 Si at 1.60 Å, 2 Al at 1.94–2.01 Å
O ×4 at 0.9951 0.2375 0.6517; neighbours 1 Si at 1.60 Å, 2 Al at 1.94–2.00 Å
O ×4 at 0.5712 0.4308 0.6565; neighbours 1 H at 0.96 Å, 2 Al at 1.92 Å
O ×4 at 0.2216 0.4331 0.7951; neighbours 1 H at 0.96 Å, 2 Al at 1.84 Å
O ×4 at 0.2244 0.0493 0.7991; neighbours 1 H at 0.96 Å, 2 Al at 1.85 Å
O ×4 at 0.8001 0.2409 0.7964; neighbours 1 H at 0.96 Å, 2 Al at 1.85 Å
Volume 162.6 Å³ per formula unit, formation energy -2.562 eV/atom